## Relaxed crystal structures (calculated, ±0.05 eV per atom)

TmCo2Si2
Space group I4/mmm (No. 139), 10 atoms in the conventional cell
Cell: a = 3.843 Å, c = 9.675 Å
Tm ×2 at 0.5000 0.5000 0.5000
Co ×4 at 0.5000 0.0000 0.2500
Si ×4 at 0.5000 0.5000 0.1261
Volume 71.4 Å³ per formula unit, formation energy -4.04 eV per formula unit
Same arrangement of atoms: GdFe2Si2, ThPd2Si2, TbCu2Si2, SrRh2Ge2

---

TmCoSi2
Space group Cmcm (No. 63), 16 atoms in the conventional cell
Cell: a = 3.953 Å, b = 16.330 Å, c = 3.896 Å
Tm ×4 at 0.0000 0.8910 0.2500
Co ×4 at 0.0000 0.6770 0.2500
Si ×4 at 0.0000 0.5421 0.2500
Si ×4 at 0.5000 0.7498 0.2500
Volume 62.9 Å³ per formula unit, formation energy -3.00 eV per formula unit


## Relaxed crystal structures (±0.07 eV per atom)

Tm5Co4Si14
Space group P2_1/c (No. 14), 46 atoms in the conventional cell
Cell: a = 12.195 Å, b = 7.756 Å, c = 7.667 Å, β = 98.85 °
Tm ×2 at 0.5000 0.0000 0.5000; neighbours 12 Si at 2.86–3.02 Å, 6 Co at 3.00–3.07 Å
Tm ×4 at 0.8651 0.7478 0.3425; neighbours 10 Si at 2.87–3.05 Å, 2 Co at 3.06 Å, 6 Tm at 3.76–3.89 Å
Tm ×4 at 0.1347 0.7503 0.6603; neighbours 10 Si at 2.86–3.04 Å, 2 Co at 3.06 Å, 6 Tm at 3.76–3.89 Å
Co ×4 at 0.4998 0.6246 0.6262; neighbours 7 Si at 2.26–2.47 Å, 1 Co at 2.74 Å, 2 Tm at 3.02–3.07 Å
Co ×4 at 0.7487 0.0000 0.5604; neighbours 5 Si at 2.27–2.31 Å, 5 Tm at 3.00–3.07 Å
Si ×4 at 0.4999 0.3319 0.6673; neighbours 3 Co at 2.26–2.29 Å, 4 Si at 2.56–2.58 Å, 2 Tm at 2.86 Å
Si ×4 at 0.6781 0.2742 0.5381; neighbours 2 Co at 2.29–2.46 Å, 3 Si at 2.40–2.56 Å, 3 Tm at 2.94–3.02 Å
Si ×4 at 0.3212 0.0056 0.7321; neighbours 2 Co at 2.27–2.46 Å, 3 Si at 2.39–2.58 Å, 3 Tm at 2.96–3.02 Å
Si ×4 at 0.6780 0.7261 0.5498; neighbours 2 Co at 2.29–2.47 Å, 3 Si at 2.39–2.56 Å, 3 Tm at 2.95–3.02 Å
Si ×4 at 0.6788 0.0056 0.8192; neighbours 2 Co at 2.28–2.46 Å, 3 Si at 2.40–2.58 Å, 3 Tm at 2.95–3.02 Å
Si ×4 at 0.9407 0.5003 0.6117; neighbours 2 Si at 2.40 Å, 6 Tm at 2.86–3.04 Å
Si ×4 at 0.9401 0.0003 0.6090; neighbours 1 Co at 2.31 Å, 2 Si at 2.38 Å, 6 Tm at 2.87–3.05 Å
Volume 358.3 Å³ per formula unit, formation energy -15.00 eV per formula unit

UCoSi
Space group Pnma (No. 62), 12 atoms in the conventional cell
Cell: a = 6.939 Å, b = 4.108 Å, c = 6.767 Å
Si ×4 at 0.6848 0.2500 0.0923; neighbours 4 Co at 2.38–2.50 Å, 6 U at 2.93–2.99 Å
Co ×4 at 0.1752 0.7500 0.5861; neighbours 4 Si at 2.38–2.50 Å, 6 U at 2.79–3.22 Å, 2 Co at 3.39 Å
U ×4 at 0.5208 0.2500 0.6830; neighbours 6 Co at 2.79–3.22 Å, 6 Si at 2.93–2.99 Å, 8 U at 3.23–4.77 Å
Volume 48.2 Å³ per formula unit, formation energy -1.70 eV per formula unit